Bond lengths by coordination number (calculated, machine-learned potential)

| bond | neighbours | average length, median (Å) | average length, middle 80% (Å) | crystals | example |
| --- | --- | --- | --- | --- | --- |
| Ga–O | 3 | 1.95 | 1.78–2.17 | 10 | GaGeO3 |
| Ga–O | 4 | 1.85 | 1.82–1.88 | 533 | Li2Ga3VO8 |
| Ga–O | 5 | 1.93 | 1.91–1.97 | 214 | MnGaO3 |
| Ga–O | 6 | 1.97 | 1.94–2.01 | 669 | Na5Ga3HfP6O24 |

Solid-state reactions, energies at 0 K

Ga2O3 + Nd2S3 ⟶ Ga2S3 + Nd2O3   0.43 ± 0.2 eV
Sr3N2 + 3 CdI2 ⟶ 3 SrI2 + Cd3N2   -5.93 ± 0.5 eV
Y2Te3 + 2 LuCl3 ⟶ 2 YCl3 + Lu2Te3   -0.82 ± 0.4 eV

Lowest-energy products of mixtures of solids, 0 K

2 Ga2O3 + 3 Ti -> 4 Ga + 3 TiO2   -155 ± 6 kcal/mol
Dy2Te3 + Ti: no products of lower energy found
2 KBr + OsBr4 -> K2OsBr6   -13 ± 1.5 kcal/mol
Gd2O3 + BeO: no products of lower energy found

RGaO3 (Pm-3m), R = La, Ce, Er, Yb and Lu (±0.7 kcal/mol per atom)

compound: LaGaO3, CeGaO3, ErGaO3, YbGaO3, LuGaO3
a (Å): 3.859, 3.840, 3.769, 3.761, 3.757
R–O distance (Å): 2.73, 2.72, 2.67, 2.66, 2.66
formation energy from the elements (kcal/mol): -352, -348, -327, -305, -318

Solid-state reactions, energies at 0 K

5 Ga2O3 + 3 Dy2O3 ⟶ 2 Dy3Ga5O12   -306 ± 60 kJ/mol
P2O5 + 3 Tl2O ⟶ 2 Tl3PO4   -544 ± 30 kJ/mol
TiO2 + Lu2O3 ⟶ Lu2TiO5   -31 ± 13 kJ/mol
CaF2 + MnF4 ⟶ CaMnF6   -66 ± 6 kJ/mol

Lowest-energy products of mixtures of solids, 0 K

Ga2O3 + Cd: no products of lower energy found

PF5 + W: no products of lower energy found

As2O5 + BeO: no products of lower energy found

3 PtCl2 + 2 Y ⟶ 3 Pt + 2 YCl3
Formation energies (eV): PtCl2 -1.373; Y 0.000; Pt 0.000; YCl3 -10.550.
ΔE = 3×(0.000) + 2×(-10.550) − 3×(-1.373) − 2×(0.000) ≈ -16.98 ± 0.2 eV

Na2S + Cr2S3 ⟶ 2 NaCrS2
Formation energies (eV): Na2S -3.852; Cr2S3 -4.589; NaCrS2 -4.766.
ΔE = 2×(-4.766) − 1×(-3.852) − 1×(-4.589) ≈ -1.09 ± 0.18 eV

CuF2 + PdF4 ⟶ CuPdF6
Formation energies (eV): CuF2 -5.60; PdF4 -5.67; CuPdF6 -11.66.
ΔE = 1×(-11.66) − 1×(-5.60) − 1×(-5.67) = -0.39 ± 0.06 eV

MGaO3 (Pnma), M = Gd, Ho, Er, Tm and Lu

compound  a (Å)  b (Å)  c (Å)  volume per formula unit (Å³)  M–O distance (Å)  energy of formation (kcal/mol)
GdGaO3    5.520  7.568  5.303  55.4                          2.28              −356
HoGaO3    5.517  7.504  5.232  54.1                          2.23              −361
ErGaO3    5.515  7.489  5.212  53.8                          2.22              −362
TmGaO3    5.506  7.472  5.197  53.5                          2.20              −361
LuGaO3    5.487  7.448  5.164  52.8                          2.18              −361

Lowest-energy products of mixtures of solids, 0 K

Ga2O3 + OsO2: no products of lower energy found
RuF4 + PbF2: no products of lower energy found
Er2O3 + In: no products of lower energy found
MgSe + Cd: no products of lower energy found
H2S + Tl2S: no products of lower energy found
PbSe + EuSe: no products of lower energy found
5 PBr3 + 3 Nb -> 5 P + 3 NbBr5   -816 ± 40 kJ/mol
CdBr2 + Ag: no products of lower energy found
HfTe2 + Na2Te: no products of lower energy found
Rh2Se3 + BeSe: no products of lower energy found

GaP polymorphs (±0.3 kcal/mol)

a) Pa-3, 37.1 Å³ per formula unit, relative energy 7.8 kcal/mol; a = 6.672 Å
   Ga (0.842, 0.842, 0.842): 4 P at 2.32–2.41 Å
   P (0.642, 0.642, 0.642): 4 Ga at 2.32–2.41 Å

b) R-3m, 40.7 Å³ per formula unit, relative energy 7.4 kcal/mol; a = 3.838 Å, c = 19.121 Å
   Ga (0.667, 0.333, 0.898): 3 P at 2.38 Å, 1 Ga at 2.46 Å
   P (0.000, 0.000, 0.943): 1 P at 2.20 Å, 3 Ga at 2.38 Å

c) F-43m, 40.4 Å³ per formula unit, relative energy 0.0 kcal/mol; a = 5.446 Å
   Ga (0.500, 0.000, 0.000): 4 P at 2.36 Å
   P (0.750, 0.250, 0.750): 4 Ga at 2.36 Å

d) P4/mmm, 33.5 Å³ per formula unit, relative energy 31.6 kcal/mol; a = 2.552 Å, c = 5.143 Å
   Ga (0.000, 0.000, 0.500): 4 Ga at 2.55 Å, 2 P at 2.57 Å
   P (0.000, 0.000, 0.000): 4 P at 2.55 Å, 2 Ga at 2.57 Å

e) P6_3mc, 40.4 Å³ per formula unit, relative energy 0.5 kcal/mol; a = 3.840 Å, c = 6.331 Å
   Ga (0.667, 0.333, 0.500): 4 P at 2.36 Å
   P (0.667, 0.333, 0.874): 4 Ga at 2.36 Å

Ga3P polymorphs (±0.6 kcal/mol)

1) Cmmm, 73.9 Å³ per formula unit, relative energy 3.1 kcal/mol
   Ga: 2 P at 2.50 Å, 4 Ga at 2.64–2.86 Å
   Ga: 2 P at 2.59 Å, 4 Ga at 2.86 Å
   P: 6 Ga at 2.50–2.59 Å

2) Fmm2, 71.6 Å³ per formula unit, relative energy 0.0 kcal/mol
   Ga: 1 P at 2.45 Å, 6 Ga at 2.62–3.01 Å
   Ga: 3 P at 2.43–2.54 Å, 4 Ga at 2.99–3.01 Å
   P: 5 Ga at 2.43–2.54 Å